Polymorphs of ScP (computed, ±0.3 kcal/mol)

1) F-43m, 51.3 Å³ per formula unit, relative energy 27.4 kcal/mol
   Sc: 4 P at 2.55 Å, 12 Sc at 4.17 Å
   P: 4 Sc at 2.55 Å

2) Fm-3m, 37.0 Å³ per formula unit, relative energy 0.0 kcal/mol
   Sc: 6 P at 2.64 Å, 12 Sc at 3.74 Å
   P: 6 Sc at 2.64 Å